## Crystal structures of CoMnO4 (calculated, ±0.9 kcal/mol)

A) Cmmm, 53.3 Å³ per formula unit, relative energy 0.0 kcal/mol; a = 6.115 Å, b = 6.120 Å, c = 2.849 Å
   Mn (0.000, 0.500, 0.000): 6 O at 1.86–1.88 Å
   Co (0.500, 0.500, 0.500): 6 O at 1.85 Å
   O (0.692, 0.500, 0.000): 2 Co at 1.85 Å, 1 Mn at 1.88 Å
   O (0.500, 0.803, 0.500): 1 Co at 1.86 Å, 2 Mn at 1.86 Å

B) P2/m, 60.8 Å³ per formula unit, relative energy 8.4 kcal/mol; a = 4.687 Å, b = 2.836 Å, c = 4.881 Å, β = 110.4 °
   Mn (0.000, 0.500, 0.000): 6 O at 1.90 Å
   Co (0.000, 0.000, 0.500): 6 O at 1.87 Å
   O (0.784, 0.000, 0.759): 1 Co at 1.87 Å, 2 Mn at 1.90 Å
   O (0.786, 0.500, 0.266): 2 Co at 1.88 Å, 1 Mn at 1.90 Å

C) P2_1, 61.6 Å³ per formula unit, relative energy 8.9 kcal/mol; a = 2.831 Å, b = 8.915 Å, c = 4.882 Å, β = 90.2 °
   Mn (0.625, 1.000, 0.874): 6 O at 1.89 Å
   Co (0.875, 0.500, 0.626): 6 O at 1.87 Å
   O (0.625, 0.105, 0.537): 2 Co at 1.87 Å, 1 Mn at 1.89 Å
   O (0.124, 0.893, 0.705): 1 Co at 1.87 Å, 2 Mn at 1.89 Å
   O (0.375, 0.394, 0.789): 2 Co at 1.87 Å, 1 Mn at 1.90 Å
   O (0.125, 0.107, 0.043): 1 Co at 1.88 Å, 2 Mn at 1.89 Å

* * *

## Isostructural Li4Co3Mn3Z2O16, Z = V, Cr, Fe, Ni and Cu, Cm (No. 8) (±0.03 eV per atom)

compound,a (Å),b (Å),c (Å),β (°),energy of formation (eV per formula unit)
Li4Co3Mn3V2O16,9.909,5.700,9.326,90.0,-55.55
Li4Co3Mn3Cr2O16,9.716,5.646,9.192,90.3,-53.72
Li4Co3Mn3Fe2O16,9.755,5.652,9.325,90.0,-50.03
Li4Co3Mn3Ni2O16,9.696,5.616,9.202,91.8,-46.27
Li4Co3Mn3Cu2O16,9.722,5.625,9.324,90.5,-43.62

* * *

## Relaxed crystal structures (±0.05 eV/atom)

Li3CoMn2O6
Space group P1 (No. 1), 12 atoms in the conventional cell
Cell: a = 2.902 Å, b = 5.016 Å, c = 7.688 Å, α = 77.57 °, β = 80.93 °, γ = 75.71 °
Li ×1; neighbours 6 O at 1.98–2.40 Å
Li ×1; neighbours 6 O at 2.01–2.27 Å
Li ×1; neighbours 6 O at 2.00–2.40 Å
Mn ×1; neighbours 6 O at 1.88–2.19 Å
Mn ×1; neighbours 6 O at 1.87–1.97 Å
Co ×1; neighbours 6 O at 2.03–2.13 Å
O ×1; neighbours 2 Mn at 1.88–2.13 Å, 3 Li at 1.98–2.12 Å, 1 Co at 2.10 Å
O ×1; neighbours 2 Mn at 1.92 Å, 3 Li at 2.04–2.40 Å, 1 Co at 2.13 Å
O ×1; neighbours 3 Mn at 1.93–2.03 Å, 3 Li at 2.14–2.40 Å
O ×1; neighbours 3 Mn at 1.92–2.19 Å, 3 Li at 2.00–2.17 Å
O ×1; neighbours 1 Mn at 1.87 Å, 3 Li at 2.00–2.27 Å, 2 Co at 2.05–2.11 Å
O ×1; neighbours 1 Mn at 1.92 Å, 3 Li at 2.01–2.15 Å, 2 Co at 2.03–2.08 Å
Volume 105.2 Å³ per formula unit, formation energy -2.009 eV/atom

Na4C4Sb2SO16
Space group P1 (No. 1), 54 atoms in the conventional cell
Cell: a = 9.598 Å, b = 9.809 Å, c = 9.963 Å, α = 117.05 °, β = 118.21 °, γ = 91.54 °
Na ×1; neighbours 6 O at 2.28–2.90 Å
Na ×1; neighbours 6 O at 2.26–2.70 Å
Na ×1; neighbours 6 O at 2.25–2.51 Å
Na ×1; neighbours 6 O at 2.25–2.78 Å
Na ×1; neighbours 6 O at 2.24–2.68 Å
Na ×1; neighbours 7 O at 2.25–3.02 Å
Na ×1; neighbours 6 O at 2.33–2.54 Å
Na ×1; neighbours 7 O at 2.18–2.99 Å
Sb ×1; neighbours 4 O at 2.00–2.44 Å
Sb ×1; neighbours 4 O at 1.98–2.38 Å
Sb ×1; neighbours 4 O at 1.99–2.32 Å
Sb ×1; neighbours 4 O at 2.03–2.28 Å
C ×1; neighbours 3 O at 1.25–1.33 Å
C ×1; neighbours 3 O at 1.22–1.34 Å
C ×1; neighbours 3 O at 1.23–1.35 Å
C ×1; neighbours 3 O at 1.23–1.33 Å
C ×1; neighbours 3 O at 1.25–1.35 Å
C ×1; neighbours 3 O at 1.23–1.33 Å
C ×1; neighbours 3 O at 1.23–1.33 Å
C ×1; neighbours 3 O at 1.23–1.33 Å
S ×1; neighbours 4 O at 1.46–1.48 Å
S ×1; neighbours 4 O at 1.47–1.49 Å
O ×1; neighbours 1 C at 1.25 Å, 1 Na at 2.31 Å
O ×1; neighbours 1 S at 1.48 Å, 3 Na at 2.33–2.75 Å
O ×1; neighbours 1 C at 1.27 Å, 1 Na at 2.38 Å, 1 Sb at 2.38 Å
O ×1; neighbours 1 C at 1.22 Å, 1 Na at 2.25 Å
O ×1; neighbours 1 C at 1.28 Å, 1 Sb at 2.28 Å, 1 Na at 2.40 Å
O ×1; neighbours 1 C at 1.31 Å, 1 Sb at 2.32 Å
O ×1; neighbours 1 S at 1.48 Å, 3 Na at 2.27–2.44 Å
O ×1; neighbours 1 S at 1.46 Å, 2 Na at 2.29–2.37 Å
O ×1; neighbours 1 C at 1.23 Å, 2 Na at 2.45–2.68 Å
O ×1; neighbours 1 C at 1.23 Å, 2 Na at 2.36–2.39 Å
O ×1; neighbours 1 C at 1.34 Å, 1 Sb at 2.05 Å, 2 Na at 2.60–2.65 Å
O ×1; neighbours 1 S at 1.48 Å, 3 Na at 2.25–2.51 Å
O ×1; neighbours 1 C at 1.23 Å, 1 Na at 2.31 Å
O ×1; neighbours 1 C at 1.33 Å, 1 Sb at 2.03 Å
O ×1; neighbours 1 C at 1.33 Å, 1 Sb at 2.03 Å, 1 Na at 2.40 Å
O ×1; neighbours 1 C at 1.26 Å, 1 Sb at 2.44 Å, 1 Na at 2.46 Å
O ×1; neighbours 1 C at 1.31 Å, 1 Sb at 2.16 Å, 1 Na at 2.32 Å
O ×1; neighbours 1 C at 1.23 Å, 1 Na at 2.33 Å
O ×1; neighbours 1 C at 1.25 Å, 2 Na at 2.34–2.44 Å
O ×1; neighbours 1 C at 1.33 Å, 1 Sb at 2.06 Å, 2 Na at 2.99–3.02 Å
O ×1; neighbours 1 S at 1.48 Å, 3 Na at 2.25–2.70 Å
O ×1; neighbours 1 C at 1.23 Å, 2 Na at 2.24–2.54 Å
O ×1; neighbours 1 C at 1.35 Å, 1 Sb at 1.99 Å, 1 Na at 2.78 Å
O ×1; neighbours 1 C at 1.35 Å, 1 Sb at 1.98 Å, 1 Na at 2.29 Å
O ×1; neighbours 1 S at 1.47 Å, 2 Na at 2.26–2.55 Å
O ×1; neighbours 1 S at 1.47 Å, 2 Na at 2.18–2.32 Å
O ×1; neighbours 1 C at 1.29 Å, 1 Sb at 2.16 Å, 1 Na at 2.39 Å
O ×1; neighbours 1 C at 1.31 Å, 1 Sb at 2.23 Å, 1 Na at 2.78 Å
O ×1; neighbours 1 C at 1.33 Å, 1 Sb at 2.00 Å, 1 Na at 2.42 Å
O ×1; neighbours 1 C at 1.31 Å, 1 Sb at 2.09 Å, 1 Na at 2.34 Å
O ×1; neighbours 1 S at 1.49 Å, 3 Na at 2.25–2.90 Å
O ×1; neighbours 1 C at 1.33 Å, 1 Sb at 2.09 Å, 2 Na at 2.37–2.53 Å
Volume 350.2 Å³ per formula unit, formation energy -1.693 eV/atom

Mn3Zn
Space group Fm-3m (No. 225), 16 atoms in the conventional cell
Cell: a = 6.005 Å
Mn ×8; neighbours 4 Zn at 2.60 Å, 10 Mn at 2.60–3.00 Å
Mn ×4; neighbours 8 Mn at 2.60 Å, 6 Zn at 3.00 Å
Zn ×4; neighbours 14 Mn at 2.60–3.00 Å
Volume 54.1 Å³ per formula unit, formation energy 0.033 eV/atom
Same arrangement of atoms: Rb3Ru, Na3Ce, Yb3Cd, Eu3Mo